# Relaxed crystal structure (calculated, from a machine-learned potential, ±0.03 eV per atom)

CaCoMn2O7
Space group P2_1/c (No. 14), 88 atoms in the conventional cell
Cell: a = 6.623 Å, b = 14.274 Å, c = 11.042 Å, β = 99.15 °
Ca ×4 at 0.5859 0.4954 0.2410; neighbours 8 O at 2.32–2.77 Å
Ca ×4 at 0.8373 0.1251 0.4809; neighbours 9 O at 2.34–3.05 Å
Mn ×4 at 0.3413 0.1315 0.4819; neighbours 4 O at 1.66–1.73 Å
Mn ×4 at 0.9125 0.9864 0.1830; neighbours 5 O at 1.66–1.97 Å, 1 Mn at 2.77 Å
Mn ×4 at 0.0120 0.2955 0.3004; neighbours 5 O at 1.67–2.20 Å, 1 Mn at 2.77 Å
Mn ×4 at 0.3742 0.8631 0.9805; neighbours 4 O at 1.68–1.72 Å
Co ×4 at 0.1270 0.3256 0.5774; neighbours 6 O at 1.95–2.14 Å
Co ×4 at 0.5046 0.2456 0.7514; neighbours 6 O at 2.00–2.10 Å
O ×4 at 0.2366 0.0263 0.4564; neighbours 1 Mn at 1.66 Å, 3 Ca at 2.34–3.05 Å
O ×4 at 0.4955 0.1432 0.3727; neighbours 1 Mn at 1.71 Å, 1 Co at 2.08 Å, 2 Ca at 2.40–2.47 Å
O ×4 at 0.5008 0.1412 0.6171; neighbours 1 Mn at 1.69 Å, 1 Co at 2.10 Å, 2 Ca at 2.40–2.89 Å
O ×4 at 0.1802 0.7133 0.4520; neighbours 1 Mn at 1.68 Å, 1 Co at 2.08 Å, 1 Ca at 2.43 Å
O ×4 at 0.4720 0.6357 0.6317; neighbours 1 Mn at 1.69 Å, 1 Co at 2.02 Å, 1 Ca at 2.41 Å
O ×4 at 0.5500 0.6526 0.3834; neighbours 1 Mn at 1.72 Å, 2 Co at 2.07–2.14 Å, 1 Ca at 2.77 Å
O ×4 at 0.8953 0.5619 0.3253; neighbours 1 Mn at 1.68 Å, 1 Co at 1.95 Å, 1 Ca at 2.32 Å
O ×4 at 0.2273 0.5172 0.2110; neighbours 1 Mn at 1.66 Å, 2 Ca at 2.37–2.60 Å
O ×4 at 0.2693 0.5286 0.4539; neighbours 2 Mn at 1.70–1.88 Å
O ×4 at 0.9198 0.1039 0.7099; neighbours 2 Mn at 1.80–1.97 Å, 2 Ca at 2.52–2.69 Å
O ×4 at 0.1936 0.2447 0.7205; neighbours 1 Mn at 1.70 Å, 2 Co at 1.95–2.03 Å
O ×4 at 0.1437 0.2882 0.9609; neighbours 2 Mn at 1.73–2.20 Å, 1 Co at 2.09 Å, 1 Ca at 2.42 Å
O ×4 at 0.8045 0.2708 0.7980; neighbours 1 Mn at 1.67 Å, 1 Co at 2.00 Å, 1 Ca at 2.49 Å
O ×4 at 0.0935 0.1178 0.9126; neighbours 2 Mn at 1.77–1.82 Å, 1 Co at 1.97 Å
Volume 128.8 Å³ per formula unit, formation energy -19.68 eV per formula unit


# Relaxed crystal structures (±5 kJ/mol per atom)

CaCoMo2O7
Space group P2_1/c (No. 14), 88 atoms in the conventional cell
Cell: a = 6.987 Å, b = 14.834 Å, c = 11.441 Å, β = 99.09 °
Ca ×4 at 0.4015 0.5259 0.7762; neighbours 8 O at 2.31–3.04 Å
Ca ×4 at 0.2112 0.8523 0.5006; neighbours 7 O at 2.31–2.62 Å
Co ×4 at 0.8599 0.6466 0.3917; neighbours 5 O at 1.90–2.33 Å
Co ×4 at 0.5137 0.7439 0.2456; neighbours 6 O at 1.98–2.24 Å
Mo ×4 at 0.6760 0.8821 0.5135; neighbours 4 O at 1.80–1.85 Å
Mo ×4 at 0.0852 0.0533 0.8077; neighbours 5 O at 1.74–2.16 Å, 1 Mo at 2.57 Å
Mo ×4 at 0.9935 0.7224 0.6828; neighbours 5 O at 1.82–2.15 Å, 1 Mo at 2.57 Å
Mo ×4 at 0.6247 0.1223 0.0272; neighbours 4 O at 1.76–1.79 Å
O ×4 at 0.7249 0.9996 0.5416; neighbours 1 Mo at 1.80 Å, 2 Ca at 2.31–2.42 Å
O ×4 at 0.5221 0.8655 0.6273; neighbours 1 Mo at 1.83 Å, 1 Co at 2.12 Å, 2 Ca at 2.42–2.64 Å
O ×4 at 0.5077 0.8384 0.3866; neighbours 1 Mo at 1.84 Å, 1 Co at 2.14 Å, 2 Ca at 2.43–2.62 Å
O ×4 at 0.8215 0.3032 0.5621; neighbours 1 Mo at 1.76 Å, 1 Co at 2.33 Å, 1 Ca at 2.42 Å
O ×4 at 0.5292 0.3636 0.3753; neighbours 1 Mo at 1.77 Å, 1 Co at 2.24 Å, 1 Ca at 2.49 Å
O ×4 at 0.4500 0.3622 0.6240; neighbours 1 Mo at 1.79 Å, 2 Co at 2.15 Å, 1 Ca at 3.04 Å
O ×4 at 0.1119 0.4727 0.6741; neighbours 1 Mo at 1.86 Å, 1 Co at 1.94 Å, 1 Ca at 2.31 Å
O ×4 at 0.7486 0.5310 0.7866; neighbours 1 Mo at 1.74 Å, 1 Ca at 2.41 Å
O ×4 at 0.7232 0.4863 0.5517; neighbours 2 Mo at 1.76–2.16 Å
O ×4 at 0.1135 0.8770 0.2953; neighbours 2 Mo at 1.97–2.05 Å, 2 Ca at 2.37–2.51 Å
O ×4 at 0.8091 0.7376 0.2741; neighbours 1 Mo at 1.88 Å, 2 Co at 1.90–2.04 Å
O ×4 at 0.9078 0.6802 0.0452; neighbours 2 Mo at 1.85–2.15 Å, 1 Ca at 2.31 Å
O ×4 at 0.2325 0.7266 0.1909; neighbours 1 Mo at 1.82 Å, 1 Co at 1.98 Å, 1 Ca at 2.46 Å
O ×4 at 0.8771 0.8586 0.0629; neighbours 2 Mo at 1.91–1.96 Å, 1 Co at 1.94 Å
Volume 146.4 Å³ per formula unit, formation energy -2199 kJ/mol

Ca2CoN2
Space group I4/mmm (No. 139), 10 atoms in the conventional cell
Cell: a = 3.537 Å, c = 12.390 Å
Ca ×4 at 0.5000 0.5000 0.3438; neighbours 5 N at 2.47–2.51 Å
Co ×2 at 0.0000 0.0000 0.5000; neighbours 2 N at 1.79 Å
N ×4 at 0.0000 0.0000 0.6444; neighbours 1 Co at 1.79 Å, 5 Ca at 2.47–2.51 Å
Volume 77.5 Å³ per formula unit, formation energy -327 kJ/mol

CaCo2N2
Space group P-4m2 (No. 115), 5 atoms in the conventional cell
Cell: a = 3.479 Å, c = 5.952 Å
Ca ×1 at 0.0000 0.0000 0.5000; neighbours 4 N at 2.43 Å
Co ×2 at 0.5000 0.5000 0.1994; neighbours 2 N at 1.74 Å, 1 Co at 2.37 Å
N ×2 at 0.5000 0.0000 0.7845; neighbours 2 Co at 1.74 Å, 2 Ca at 2.43 Å
Volume 72.0 Å³ per formula unit, formation energy 65 kJ/mol

CaCoN2
Space group Pbcn (No. 60), 32 atoms in the conventional cell
Cell: a = 12.014 Å, b = 6.051 Å, c = 8.128 Å
Ca ×8 at 0.8713 0.0985 0.6272; neighbours 5 N at 2.40–2.46 Å
Co ×8 at 0.4153 0.8951 0.5075; neighbours 2 N at 1.61–1.63 Å, 1 Co at 2.40 Å
N ×8 at 0.6807 0.0217 0.0925; neighbours 1 Co at 1.61 Å, 2 Ca at 2.40–2.42 Å
N ×8 at 0.0731 0.1518 0.5912; neighbours 1 Co at 1.63 Å, 3 Ca at 2.41–2.46 Å
Volume 73.9 Å³ per formula unit, formation energy 82 kJ/mol

Ca5Co2N6
Space group C2/c (No. 15), 52 atoms in the conventional cell
Cell: a = 9.791 Å, b = 6.198 Å, c = 12.491 Å, β = 102.36 °
Ca ×4 at 0.5000 0.8666 0.2500; neighbours 6 N at 2.34–2.75 Å
Ca ×8 at 0.5634 0.2400 0.5005; neighbours 6 N at 2.43–2.90 Å
Ca ×8 at 0.1589 0.8910 0.2232; neighbours 5 N at 2.33–2.47 Å
Co ×8 at 0.7717 0.1118 0.0658; neighbours 4 N at 1.75–2.08 Å, 1 Co at 2.35 Å
N ×8 at 0.6435 0.0304 0.1457; neighbours 1 Co at 1.83 Å, 5 Ca at 2.34–2.75 Å
N ×8 at 0.2836 0.9459 0.0740; neighbours 2 Co at 1.75–2.08 Å, 4 Ca at 2.46–2.90 Å
N ×8 at 0.9472 0.0358 0.1289; neighbours 1 Co at 1.79 Å, 5 Ca at 2.33–2.57 Å
Volume 185.1 Å³ per formula unit, formation energy -658 kJ/mol

Ca2CoN2
Space group C2/m (No. 12), 20 atoms in the conventional cell
Cell: a = 10.822 Å, b = 4.917 Å, c = 6.785 Å, β = 122.11 °
Ca ×4 at 0.3218 0.0000 0.4085; neighbours 5 N at 2.41–2.69 Å
Ca ×4 at 0.4556 0.5000 0.2291; neighbours 4 N at 2.34–2.48 Å
Co ×4 at 0.1288 0.5000 0.1204; neighbours 3 N at 1.82–2.02 Å, 1 Co at 2.37 Å
N ×4 at 0.3117 0.5000 0.3920; neighbours 1 Co at 1.85 Å, 5 Ca at 2.34–2.46 Å
N ×4 at 0.5281 0.0000 0.8044; neighbours 2 Co at 1.82–2.02 Å, 4 Ca at 2.41–2.69 Å
Volume 76.5 Å³ per formula unit, formation energy -311 kJ/mol